# Relaxed crystal structures (calculated, ±1.2 kcal/mol per atom)

LiMn2H4P2O10
Space group P1 (No. 1), 19 atoms in the conventional cell
Cell: a = 4.987 Å, b = 5.406 Å, c = 7.531 Å, α = 104.59 °, β = 104.53 °, γ = 98.36 °
Li ×1 at 0.0952 0.3948 0.9225; neighbours 4 O at 1.94–2.09 Å
Mn ×1 at 0.9893 0.4921 0.4969; neighbours 6 O at 1.87–2.30 Å
Mn ×1 at 0.5133 0.0060 0.0032; neighbours 6 O at 2.09–2.32 Å
P ×1 at 0.4193 0.5774 0.2568; neighbours 4 O at 1.52–1.55 Å
P ×1 at 0.5742 0.4335 0.7446; neighbours 4 O at 1.52–1.57 Å
H ×1 at 0.8896 0.9444 0.3005; neighbours 1 O at 0.98 Å
H ×1 at 0.0739 0.1276 0.2164; neighbours 1 O at 0.99 Å
H ×1 at 0.1128 0.0185 0.6790; neighbours 1 O at 0.98 Å
H ×1 at 0.9283 0.8569 0.7786; neighbours 1 O at 1.00 Å
O ×1 at 0.3256 0.7292 0.1159; neighbours 1 P at 1.52 Å, 1 Li at 1.99 Å, 1 Mn at 2.11 Å
O ×1 at 0.2921 0.6400 0.4236; neighbours 1 P at 1.53 Å, 1 Mn at 1.87 Å
O ×1 at 0.6905 0.2874 0.8850; neighbours 1 P at 1.52 Å, 1 Li at 1.94 Å, 1 Mn at 2.14 Å
O ×1 at 0.6823 0.3470 0.5692; neighbours 1 P at 1.54 Å, 1 Mn at 1.88 Å
O ×1 at 0.7474 0.6496 0.3385; neighbours 1 P at 1.55 Å, 1 Mn at 1.92 Å
O ×1 at 0.3114 0.2850 0.1394; neighbours 1 P at 1.54 Å, 1 Li at 1.99 Å, 1 Mn at 2.13 Å
O ×1 at 0.2418 0.3577 0.6819; neighbours 1 P at 1.57 Å, 1 Mn at 1.99 Å, 1 Li at 2.09 Å
O ×1 at 0.6757 0.7286 0.8374; neighbours 1 P at 1.52 Å, 1 Mn at 2.09 Å
O ×1 at 0.1077 0.8809 0.7414; neighbours 2 H at 0.98–1.00 Å, 2 Mn at 2.30 Å
O ×1 at 0.9047 0.1058 0.2622; neighbours 2 H at 0.98 Å, 2 Mn at 2.27 Å
Volume 185.4 Å³ per formula unit, formation energy -899 kcal/mol

Li2MnH16P4O20
Space group P2_1/c (No. 14), 86 atoms in the conventional cell
Cell: a = 7.060 Å, b = 10.494 Å, c = 11.808 Å, β = 115.33 °
Li ×4 at 0.7036 0.8421 0.9456; neighbours 5 O at 2.01–2.39 Å
Mn ×2 at 0.0000 0.5000 0.0000; neighbours 6 O at 2.11–2.23 Å
P ×4 at 0.1778 0.7355 0.4097; neighbours 4 O at 1.50–1.58 Å
P ×4 at 0.5360 0.5477 0.7749; neighbours 4 O at 1.50–1.58 Å
H ×4 at 0.2585 0.0991 0.4017; neighbours 1 O at 0.97 Å
H ×4 at 0.1838 0.4520 0.3235; neighbours 1 O at 0.98 Å
H ×4 at 0.9821 0.0609 0.0984; neighbours 1 O at 1.00 Å
H ×4 at 0.9889 0.8691 0.1731; neighbours 1 O at 0.98 Å
H ×4 at 0.9512 0.6737 0.1504; neighbours 1 O at 0.98 Å
H ×4 at 0.6356 0.2191 0.7250; neighbours 1 O at 1.00 Å
H ×4 at 0.4111 0.9224 0.5704; neighbours 1 O at 1.00 Å
H ×4 at 0.3927 0.6006 0.5433; neighbours 1 O at 1.01 Å
O ×4 at 0.3867 0.6572 0.4724; neighbours 1 H at 1.01 Å, 1 P at 1.57 Å, 1 Li at 2.39 Å
O ×4 at 0.1392 0.7545 0.2751; neighbours 1 P at 1.51 Å
O ×4 at 0.0010 0.1520 0.0809; neighbours 1 H at 1.00 Å, 1 P at 1.58 Å, 1 Li at 2.24 Å
O ×4 at 0.7648 0.5263 0.8107; neighbours 1 P at 1.50 Å, 1 Mn at 2.16 Å
O ×4 at 0.1213 0.4276 0.3801; neighbours 2 H at 0.98 Å, 1 Li at 2.10 Å
O ×4 at 0.1592 0.1399 0.4272; neighbours 2 H at 0.97 Å, 1 Mn at 2.23 Å
O ×4 at 0.1937 0.8556 0.4822; neighbours 1 P at 1.50 Å, 1 Mn at 2.11 Å
O ×4 at 0.5298 0.9743 0.6306; neighbours 1 H at 1.00 Å, 1 P at 1.58 Å
O ×4 at 0.4882 0.1947 0.7047; neighbours 1 H at 1.00 Å, 1 P at 1.58 Å, 1 Li at 2.31 Å
O ×4 at 0.6128 0.0101 0.8558; neighbours 1 P at 1.50 Å, 1 Li at 2.01 Å
Volume 395.4 Å³ per formula unit, formation energy -1740 kcal/mol